Polymorphs of Li2MgCo3O8 (calculated, machine-learned potential, ±2 kcal/mol)

A) C2/m, 131.5 Å³ per formula unit, relative energy 0.0 kcal/mol; a = 9.828 Å, b = 5.661 Å, c = 5.761 Å, β = 124.8 °
   Li (0.500, 0.500, 0.500): 6 O at 2.12–2.17 Å
   Li (0.500, 0.000, 0.500): 6 O at 2.05 Å
   Mg (0.500, 0.500, 0.000): 6 O at 2.01 Å
   Co (0.750, 0.250, 0.000): 6 O at 1.85–1.91 Å
   Co (0.500, 0.000, 0.000): 6 O at 1.88–1.93 Å
   O (0.762, 0.500, 0.790): 3 Co at 1.91–1.93 Å, 1 Li at 2.12 Å
   O (0.752, 0.000, 0.795): 2 Co at 1.85 Å, 1 Mg at 2.01 Å, 1 Li at 2.05 Å
   O (0.520, 0.765, 0.790): 2 Co at 1.86–1.88 Å, 1 Mg at 2.01 Å, 2 Li at 2.05–2.17 Å

B) C2/m, 131.3 Å³ per formula unit, relative energy 18.2 kcal/mol; a = 9.665 Å, b = 5.688 Å, c = 5.674 Å, β = 122.7 °
   Li (0.750, 0.250, 0.000): 6 O at 2.10–2.23 Å
   Mg (0.500, 0.500, 0.500): 6 O at 1.97–1.99 Å
   Co (0.000, 0.500, 0.500): 6 O at 1.84–1.90 Å
   Co (0.750, 0.250, 0.500): 6 O at 1.85–1.93 Å
   O (0.234, 0.500, 0.713): 3 Co at 1.90–1.93 Å, 2 Li at 2.10 Å
   O (0.977, 0.268, 0.704): 2 Co at 1.84 Å, 1 Mg at 1.99 Å, 1 Li at 2.23 Å
   O (0.742, 0.500, 0.711): 2 Co at 1.89 Å, 1 Mg at 1.97 Å, 2 Li at 2.14 Å